Crystal structures (computed, machine-learned potential, ±1.2 kcal/mol per atom)

ReH12C3N6S3Cl6
Space group Pbca (No. 61), 248 atoms in the conventional cell
Cell: a = 10.962 Å, b = 15.687 Å, c = 19.485 Å
Re ×8 at 0.2010 0.6550 0.3840
H ×8 at 0.0622 0.8843 0.3010
H ×8 at 0.1685 0.8181 0.2600
H ×8 at 0.9359 0.9700 0.2398
H ×8 at 0.9478 0.9747 0.1501
H ×8 at 0.0524 0.6012 0.1301
H ×8 at 0.0232 0.7099 0.1184
H ×8 at 0.2408 0.5564 0.1621
H ×8 at 0.3598 0.6306 0.1751
H ×8 at 0.3533 0.8946 0.4944
H ×8 at 0.3359 0.7843 0.4888
H ×8 at 0.1798 0.9819 0.4764
H ×8 at 0.0528 0.9360 0.4381
C ×8 at 0.0619 0.8918 0.1986
C ×8 at 0.1966 0.6783 0.1436
C ×8 at 0.1851 0.8526 0.4650
S ×8 at 0.1184 0.8573 0.1178
S ×8 at 0.2617 0.7822 0.1437
S ×8 at 0.0917 0.7664 0.4445
N ×8 at 0.1019 0.8626 0.2571
N ×8 at 0.9755 0.9495 0.1953
N ×8 at 0.0835 0.6624 0.1267
N ×8 at 0.2737 0.6172 0.1593
N ×8 at 0.2993 0.8434 0.4858
N ×8 at 0.1337 0.9285 0.4629
Cl ×8 at 0.0520 0.6657 0.2970
Cl ×8 at 0.3241 0.7558 0.3280
Cl ×8 at 0.3456 0.6401 0.4723
Cl ×8 at 0.2924 0.5433 0.3227
Cl ×8 at 0.0737 0.5576 0.4443
Cl ×8 at 0.4047 0.9594 0.1448
Volume 418.8 Å³ per formula unit, formation energy −276 kcal/mol

TiF3
Space group C2/c (No. 15), 16 atoms in the conventional cell
Cell: a = 6.265 Å, b = 8.124 Å, c = 5.134 Å, β = 121.53 °
Ti ×4 at 0.7500 0.7500 0.0000
F ×8 at 0.4101 0.6653 0.9124
F ×4 at 0.0000 0.5758 0.2500
Volume 55.7 Å³ per formula unit, formation energy −307 kcal/mol

Fe8H10O17
Space group P1 (No. 1), 70 atoms in the conventional cell
Cell: a = 6.014 Å, b = 9.522 Å, c = 10.974 Å, α = 85.90 °, β = 89.99 °, γ = 89.11 °
Fe: neighbours 6 O at 1.83–2.58 Å
H: neighbours 1 O at 0.96–1.01 Å
O: neighbours 0 to 2 H at 0.96–1.01 Å, 1 to 4 Fe at 1.83–2.58 Å
Volume 313.4 Å³ per formula unit, formation energy −1115 kcal/mol

CeSe2
Space group P1 (No. 1), 24 atoms in the conventional cell
Cell: a = 8.291 Å, b = 9.123 Å, c = 10.719 Å, α = 67.36 °, β = 69.37 °, γ = 79.80 °
Ce ×1 at 0.0923 0.1750 0.5642
Ce ×1 at 0.0236 0.7267 0.3772
Ce ×1 at 0.6300 0.7354 0.8230
Ce ×1 at 0.2022 0.3766 0.1285
Ce ×1 at 0.2377 0.0134 0.9440
Ce ×1 at 0.7165 0.1442 0.1444
Ce ×1 at 0.1390 0.6733 0.7739
Ce ×1 at 0.6708 0.5873 0.2557
Se ×1 at 0.3459 0.6577 0.4864
Se ×1 at 0.7862 0.4306 0.5181
Se ×1 at 0.5589 0.3963 0.9134
Se ×1 at 0.6318 0.9281 0.9940
Se ×1 at 0.3353 0.3554 0.8378
Se ×1 at 0.8335 0.4864 0.9948
Se ×1 at 0.6732 0.8398 0.3667
Se ×1 at 0.3697 0.9284 0.6896
Se ×1 at 0.0373 0.6959 0.0944
Se ×1 at 0.9298 0.8835 0.6078
Se ×1 at 0.9289 0.1218 0.8643
Se ×1 at 0.0619 0.0694 0.2036
Se ×1 at 0.1171 0.4736 0.6173
Se ×1 at 0.8746 0.2710 0.3704
Se ×1 at 0.4049 0.2969 0.3200
Se ×1 at 0.3988 0.7330 0.1104
Volume 87.4 Å³ per formula unit, formation energy −120 kcal/mol